## Na3MgC2ClO6 polymorphs (calculated, ±2 kcal/mol)

A) Fd-3m, 173.9 Å³ per formula unit, energy above the lowest 4.2 kcal/mol; a = 14.064 Å; origin choice 2
   Na (0.625, 0.625, 0.861): 6 O at 2.38–2.64 Å, 2 Cl at 2.94 Å
   Mg (0.250, 0.750, 0.500): 6 O at 2.03 Å
   C (0.782, 0.468, 0.468): 3 O at 1.28 Å
   Cl (0.250, 0.250, 0.500): 6 Na at 2.94 Å
   O (0.505, 0.745, 0.394): 1 C at 1.28 Å, 1 Mg at 2.03 Å, 3 Na at 2.38–2.64 Å
B) Fd-3, 169.4 Å³ per formula unit, energy above the lowest 0.0 kcal/mol; a = 13.943 Å; origin choice 2
   Na (0.125, 0.851, 0.625): 4 O at 2.37–2.42 Å, 2 Cl at 2.84 Å
   Mg (0.250, 0.000, 0.750): 6 O at 2.06 Å
   C (0.033, 0.033, 0.717): 3 O at 1.28 Å
   Cl (0.250, 0.000, 0.250): 6 Na at 2.84 Å
   O (0.772, 0.105, 0.014): 1 C at 1.28 Å, 1 Mg at 2.06 Å, 2 Na at 2.37–2.42 Å


## Na3MgCo2SbO6 polymorphs (±8 kJ/mol)

A) P1, 182.6 Å³ per formula unit, energy above the lowest 0.0 kJ/mol; a = 5.917 Å, b = 6.019 Å, c = 6.454 Å, α = 79.5 °, β = 63.1 °, γ = 63.1 °
   Na: 4 to 5 O at 2.25–2.75 Å
   Mg: 4 O at 1.95–2.03 Å
   Co: 3 to 4 O at 1.82–2.12 Å
   Sb: 3 O at 1.96–2.02 Å
   O: 1 to 2 Co at 1.82–2.12 Å, 0 to 1 Mg at 1.95–2.03 Å, 1 to 3 Na at 2.25–2.75 Å, 0 to 1 Sb at 1.96–2.02 Å

B) Cm, 189.6 Å³ per formula unit, energy above the lowest 29.9 kJ/mol; a = 6.202 Å, b = 10.751 Å, c = 5.697 Å, β = 93.3 °
   Na: 4 to 5 O at 2.22–2.51 Å
   Mg: 4 O at 1.90–2.10 Å, 1 Sb at 2.63 Å
   Co: 4 O at 1.91–2.12 Å
   Sb: 4 O at 2.01–2.22 Å, 1 Mg at 2.63 Å
   O: 0 to 2 Co at 1.91–2.12 Å, 1 to 3 Na at 2.22–2.51 Å, 0 to 1 Sb at 2.01–2.22 Å, 0 to 1 Mg at 1.90–2.10 Å